## Relaxed crystal structures (computed, ±0.03 eV per atom)

### TlCl2
Space group I4_1/a (No. 88), 24 atoms in the conventional cell, origin choice 2
Cell: a = 6.920 Å, c = 15.147 Å
Tl ×4 at 0.0000 0.7500 0.3750; neighbours 8 Cl at 3.21–3.25 Å
Tl ×4 at 0.5000 0.2500 0.3750; neighbours 4 Cl at 2.43 Å
Cl ×16 at 0.7412 0.0835 0.4632; neighbours 3 Tl at 2.43–3.25 Å
Volume 90.7 Å³ per formula unit, formation energy -2.80 eV per formula unit

### TlVCl3
Space group P6_3/mmc (No. 194), 10 atoms in the conventional cell
Cell: a = 6.871 Å, c = 5.943 Å
Tl ×2 at 0.6667 0.3333 0.2500; neighbours 12 Cl at 3.44–3.58 Å
V ×2 at 0.0000 0.0000 0.5000; neighbours 6 Cl at 2.46 Å
Cl ×6 at 0.3299 0.1649 0.7500; neighbours 2 V at 2.46 Å, 4 Tl at 3.44–3.58 Å
Volume 121.5 Å³ per formula unit, formation energy -7.06 eV per formula unit
Same arrangement of atoms: CsMnI3, BaNiO3, Ba3SbN, CsFeBr3

### Tm7Cl15
Space group Pnma (No. 62), 88 atoms in the conventional cell
Cell: a = 6.932 Å, b = 47.262 Å, c = 6.533 Å
Tm ×8 at 0.2635 0.8890 0.5241; neighbours 7 Cl at 2.74–2.88 Å
Tm ×8 at 0.1659 0.5392 0.9753; neighbours 7 Cl at 2.74–2.97 Å
Tm ×4 at 0.7631 0.7500 0.9854; neighbours 8 Cl at 2.71–2.98 Å
Tm ×8 at 0.6750 0.8182 0.5204; neighbours 8 Cl at 2.72–3.37 Å
Cl ×8 at 0.4740 0.5758 0.8051; neighbours 4 Tm at 2.83–2.97 Å
Cl ×8 at 0.8975 0.9942 0.7648; neighbours 3 Tm at 2.74–2.80 Å
Cl ×8 at 0.3936 0.1275 0.6584; neighbours 3 Tm at 2.74–2.86 Å
Cl ×8 at 0.6851 0.1911 0.6371; neighbours 3 Tm at 2.72–2.98 Å
Cl ×4 at 0.6318 0.7500 0.3760; neighbours 4 Tm at 2.71–3.37 Å
Cl ×8 at 0.0308 0.2160 0.3109; neighbours 4 Tm at 2.82–2.89 Å
Cl ×8 at 0.3483 0.5611 0.3163; neighbours 3 Tm at 2.76–2.79 Å
Cl ×8 at 0.4682 0.8533 0.8087; neighbours 4 Tm at 2.85–2.89 Å
Volume 535.1 Å³ per formula unit, formation energy -55.70 eV per formula unit